# Relaxed crystal structures (computed, from a machine-learned potential, ±0.03 eV per atom)

Li9Mn7Cr12O48
Space group P1 (No. 1), 76 atoms in the conventional cell
Cell: a = 5.069 Å, b = 10.151 Å, c = 17.262 Å, α = 89.99 °, β = 89.71 °, γ = 89.94 °
Li: neighbours 6 O at 2.02–2.29 Å
Mn: neighbours 6 O at 1.92–2.18 Å
Cr: neighbours 4 O at 1.61–1.73 Å
O: neighbours 1 Cr at 1.61–1.73 Å, 0 to 2 Mn at 1.92–2.18 Å, 0 to 2 Li at 2.02–2.29 Å
Volume 888.2 Å³ per formula unit, formation energy -145.75 eV per formula unit

Li24Mn7Cr5O36
Space group P1 (No. 1), 72 atoms in the conventional cell
Cell: a = 4.906 Å, b = 9.530 Å, c = 12.992 Å, α = 96.94 °, β = 100.36 °, γ = 94.76 °
Li: neighbours 6 O at 1.99–2.24 Å
Mn: neighbours 6 O at 1.88–1.93 Å, 0 to 1 Mn at 2.82 Å
Cr: neighbours 6 O at 1.83–1.98 Å
O: neighbours 0 to 2 Mn at 1.88–1.93 Å, 0 to 2 Cr at 1.83–1.98 Å, 4 Li at 1.99–2.24 Å
Volume 589.7 Å³ per formula unit, formation energy -159.81 eV per formula unit

Li2MnCr3O8
Space group C2/m (No. 12), 28 atoms in the conventional cell
Cell: a = 9.962 Å, b = 5.749 Å, c = 5.832 Å, β = 124.66 °
Li ×4 at 0.7500 0.2500 0.0000
Mn ×2 at 0.0000 0.0000 0.5000
Cr ×4 at 0.7500 0.2500 0.5000
Cr ×2 at 0.0000 0.5000 0.5000
O ×8 at 0.5083 0.2515 0.2920
O ×4 at 0.7688 0.5000 0.2861
O ×4 at 0.7691 0.0000 0.2863
Volume 137.3 Å³ per formula unit, formation energy -30.44 eV per formula unit

Li4MnCrO6
Space group P1 (No. 1), 48 atoms in the conventional cell
Cell: a = 4.938 Å, b = 8.464 Å, c = 9.550 Å, α = 81.87 °, β = 84.63 °, γ = 89.82 °
Li ×1 at 0.0033 0.8327 0.4990
Li ×1 at 0.1252 0.6249 0.7492
Li ×1 at 0.2481 0.7501 0.0011
Li ×1 at 0.2647 0.0797 0.9976
Li ×1 at 0.2469 0.4206 0.0005
Li ×1 at 0.3756 0.8794 0.2504
Li ×1 at 0.5003 0.6715 0.4994
Li ×1 at 0.4977 1.0000 0.5013
Li ×1 at 0.5109 0.3302 0.4988
Li ×1 at 0.6250 0.1249 0.7491
Li ×1 at 0.7400 0.2487 0.9974
Li ×1 at 0.7605 0.5771 0.0002
Li ×1 at 0.7389 0.9225 0.0009
Li ×1 at 0.8756 0.3789 0.2496
Li ×1 at 0.9960 0.1690 0.5015
Li ×1 at 0.9895 0.4983 0.4975
Mn ×1 at 0.3749 0.2077 0.2505
Mn ×1 at 0.6262 0.4574 0.7499
Mn ×1 at 0.6235 0.7920 0.7508
Mn ×1 at 0.8745 0.7079 0.2501
Cr ×1 at 0.1293 0.2946 0.7480
Cr ×1 at 0.1202 0.9551 0.7526
Cr ×1 at 0.3763 0.5458 0.2499
Cr ×1 at 0.8775 0.0461 0.2491
O ×1 at 0.0357 0.8924 0.1380
O ×1 at 0.0726 0.2125 0.1388
O ×1 at 0.0676 0.5726 0.1339
O ×1 at 0.1835 0.0354 0.3639
O ×1 at 0.1766 0.6756 0.3636
O ×1 at 0.2137 0.3563 0.3623
O ×1 at 0.2844 0.1430 0.6380
O ×1 at 0.3226 0.4639 0.6387
O ×1 at 0.3226 0.8232 0.6377
O ×1 at 0.5370 0.3925 0.1385
O ×1 at 0.4339 0.2859 0.8631
O ×1 at 0.4313 0.9258 0.8670
O ×1 at 0.5677 0.0729 0.1340
O ×1 at 0.5721 0.7122 0.1387
O ×1 at 0.4615 0.6061 0.8626
O ×1 at 0.6770 0.1753 0.3634
O ×1 at 0.6834 0.5356 0.3640
O ×1 at 0.7128 0.8562 0.3618
O ×1 at 0.7891 0.6432 0.6385
O ×1 at 0.8182 0.3230 0.6337
O ×1 at 0.8156 0.9637 0.6375
O ×1 at 0.9271 0.4258 0.8631
O ×1 at 0.9270 0.7856 0.8619
O ×1 at 0.9666 0.1063 0.8631
Volume 98.3 Å³ per formula unit, formation energy -26.64 eV per formula unit

Li24MnCr11O36
Space group P1 (No. 1), 72 atoms in the conventional cell
Cell: a = 8.512 Å, b = 8.566 Å, c = 10.018 Å, α = 72.79 °, β = 89.97 °, γ = 60.31 °
Li: neighbours 6 O at 1.98–2.27 Å
Mn: neighbours 6 O at 1.87–1.94 Å
Cr: neighbours 6 O at 1.80–2.02 Å
O: neighbours 1 to 2 Cr at 1.80–2.02 Å, 4 Li at 1.98–2.27 Å, 0 to 1 Mn at 1.87–1.94 Å
Volume 596.6 Å³ per formula unit, formation energy -160.79 eV per formula unit

Li32Mn3Cr13O48
Space group P1 (No. 1), 96 atoms in the conventional cell
Cell: a = 4.904 Å, b = 8.573 Å, c = 19.044 Å, α = 82.24 °, β = 85.46 °, γ = 89.03 °
Li: neighbours 6 O at 2.01–2.27 Å
Mn: neighbours 6 O at 1.89–1.92 Å
Cr: neighbours 6 O at 1.83–1.98 Å
O: neighbours 1 to 2 Cr at 1.83–1.98 Å, 4 Li at 2.01–2.27 Å, 0 to 1 Mn at 1.89–1.92 Å
Volume 790.9 Å³ per formula unit, formation energy -214.09 eV per formula unit

Li2MnCr3O8
Space group R3m (No. 160), 42 atoms in the conventional cell
Cell: a = 5.780 Å, c = 14.398 Å
Li ×3 at 0.6667 0.3333 0.4572
Li ×3 at 0.0000 0.0000 0.5013
Mn ×3 at 0.3333 0.6667 0.5464
Cr ×9 at 0.6729 0.8365 0.3349
O ×3 at 0.6667 0.3333 0.5938
O ×9 at 0.8455 0.1545 0.4018
O ×9 at 0.6985 0.8493 0.5946
O ×3 at 0.3333 0.6667 0.4073
Volume 138.8 Å³ per formula unit, formation energy -29.79 eV per formula unit

Li4MnCr5O12
Space group C2 (No. 5), 44 atoms in the conventional cell
Cell: a = 4.968 Å, b = 8.650 Å, c = 9.909 Å, β = 95.39 °
Li ×4 at 0.3581 0.7610 0.2443
Li ×4 at 0.8689 0.9308 0.2438
Mn ×2 at 0.5000 0.5180 0.5000
Cr ×2 at 0.5000 0.6106 0.0000
Cr ×2 at 0.0000 0.6808 0.5000
Cr ×2 at 0.5000 0.8510 0.5000
Cr ×2 at 0.0000 0.7753 0.0000
Cr ×2 at 0.5000 0.9469 0.0000
O ×4 at 0.3639 0.6784 0.6038
O ×4 at 0.3190 0.7849 0.8947
O ×4 at 0.8071 0.6085 0.8937
O ×4 at 0.1862 0.9406 0.1038
O ×4 at 0.8594 0.8517 0.6062
O ×4 at 0.8378 0.5138 0.6040
Volume 212.0 Å³ per formula unit, formation energy -49.13 eV per formula unit